Crystal structures (calculated, ±3 kJ/mol per atom)

HgN4Br6
Space group P-1 (No. 2), 22 atoms in the conventional cell
Cell: a = 6.964 Å, b = 7.615 Å, c = 12.565 Å, α = 95.78 °, β = 91.69 °, γ = 92.77 °
Hg ×2 at 0.3598 0.2733 0.2560; neighbours 4 Br at 2.39–3.42 Å
Br ×2 at 0.3167 0.1882 0.4336; neighbours 1 Hg at 2.41 Å
Br ×2 at 0.6234 0.6435 0.9222; neighbours 1 Hg at 2.39 Å
Br ×2 at 0.9199 0.0283 0.3097; neighbours 1 Br at 2.30 Å
Br ×2 at 0.7600 0.5319 0.3425; neighbours 1 Br at 2.29 Å, 1 Hg at 3.42 Å
Br ×2 at 0.9185 0.4688 0.1877; neighbours 1 Br at 2.29 Å
Br ×2 at 0.6577 0.9389 0.1988; neighbours 1 Br at 2.30 Å, 1 Hg at 3.40 Å
N ×2 at 0.7195 0.3383 0.6271; neighbours 1 N at 1.10 Å
N ×2 at 0.7978 0.2646 0.5640; neighbours 1 N at 1.10 Å
N ×2 at 0.2430 0.8675 0.0870; neighbours 1 N at 1.10 Å
N ×2 at 0.1161 0.8274 0.0348; neighbours 1 N at 1.10 Å
Volume 330.9 Å³ per formula unit, formation energy -136 kJ/mol

Li4CoMn3O8
Space group C2/m (No. 12), 32 atoms in the conventional cell
Cell: a = 10.010 Å, b = 5.929 Å, c = 4.993 Å, β = 107.06 °
Li ×4 at 0.2404 0.5000 0.9852; neighbours 6 O at 2.01–2.33 Å
Li ×4 at 0.0000 0.7390 0.0000; neighbours 6 O at 2.02–2.29 Å
Mn ×2 at 0.0000 0.5000 0.5000; neighbours 6 O at 1.90–1.94 Å
Mn ×4 at 0.2500 0.7500 0.5000; neighbours 6 O at 1.94–2.14 Å
Co ×2 at 0.5000 0.5000 0.5000; neighbours 6 O at 2.04–2.10 Å
O ×4 at 0.1132 0.5000 0.2552; neighbours 3 Mn at 1.90–2.14 Å, 3 Li at 2.02–2.11 Å
O ×4 at 0.6428 0.5000 0.2805; neighbours 2 Mn at 1.96 Å, 3 Li at 2.01–2.29 Å, 1 Co at 2.04 Å
O ×8 at 0.8800 0.7315 0.2803; neighbours 2 Mn at 1.94 Å, 3 Li at 2.04–2.33 Å, 1 Co at 2.10 Å
Volume 141.6 Å³ per formula unit, formation energy -3167 kJ/mol

* * *

Crystal structure (±0.7 kcal/mol per atom)

Na3AlZr3Si3S3O24
Space group P1 (No. 1), 111 atoms in the conventional cell
Cell: a = 8.807 Å, b = 8.850 Å, c = 22.397 Å, α = 90.44 °, β = 90.21 °, γ = 119.79 °
Na: neighbours 5 to 8 O at 2.22–2.89 Å
Zr: neighbours 6 O at 1.92–2.31 Å
Al: neighbours 4 to 6 O at 1.72–2.27 Å
Si: neighbours 4 O at 1.60–1.65 Å
S: neighbours 4 O at 1.43–1.51 Å
O: neighbours 0 to 1 S at 1.43–1.51 Å, 0 to 1 Al at 1.72–2.27 Å, 0 to 1 Si at 1.60–1.65 Å, 0 to 2 Na at 2.22–2.89 Å, 0 to 1 Zr at 1.92–2.31 Å
Volume 505.0 Å³ per formula unit, formation energy -2303 kcal/mol